## Relaxed crystal structures (calculated, ±0.07 eV/atom)

### Mg16PaAl12
Space group I-43m (No. 217), 58 atoms in the conventional cell
Cell: a = 10.490 Å
Mg ×24 at 0.8580 0.1420 0.4633; neighbours 5 Al at 2.84–3.18 Å, 8 Mg at 3.02–3.48 Å
Mg ×8 at 0.6804 0.3196 0.6804; neighbours 6 Mg at 3.02–3.48 Å, 6 Al at 3.15 Å, 1 Pa at 3.28 Å
Pa ×2 at 0.5000 0.5000 0.5000; neighbours 12 Al at 3.19 Å, 4 Mg at 3.28 Å
Al ×24 at 0.5900 0.4100 0.2240; neighbours 3 Al at 2.67–2.76 Å, 7 Mg at 2.84–3.18 Å, 1 Pa at 3.19 Å
Volume 577.2 Å³ per formula unit, formation energy −0.065 eV/atom

### Mg16PaAl12
Space group R3m (No. 160), 87 atoms in the conventional cell
Cell: a = 15.081 Å, c = 8.831 Å
Mg ×3 at 0.3333 0.6667 0.6694; neighbours 3 Mg at 3.15 Å, 12 Al at 3.17–3.21 Å, 1 Pa at 3.32 Å
Mg ×9 at 0.0657 0.5329 0.2158; neighbours 5 Al at 2.82–3.20 Å, 7 Mg at 3.04–3.27 Å, 1 Pa at 3.56 Å
Mg ×9 at 0.8949 0.4474 0.4503; neighbours 7 Mg at 3.04–3.51 Å, 6 Al at 3.06–3.12 Å
Mg ×9 at 0.8891 0.4446 0.8349; neighbours 5 Al at 2.79–3.11 Å, 7 Mg at 3.10–3.40 Å, 1 Pa at 3.11 Å
Mg ×18 at 0.0260 0.6624 0.9720; neighbours 4 Al at 2.94–3.18 Å, 8 Mg at 3.04–3.51 Å
Pa ×3 at 0.3333 0.6667 0.2930; neighbours 7 Mg at 3.11–3.56 Å, 9 Al at 3.18 Å
Al ×9 at 0.2120 0.6060 0.9808; neighbours 3 Al at 2.66–2.75 Å, 6 Mg at 2.82–3.17 Å, 1 Pa at 3.18 Å
Al ×9 at 0.0922 0.5461 0.7369; neighbours 3 Al at 2.66–2.77 Å, 8 Mg at 2.79–3.21 Å
Al ×18 at 0.8481 0.5129 0.1471; neighbours 3 Al at 2.68–2.77 Å, 7 Mg at 2.94–3.20 Å, 1 Pa at 3.19 Å
Volume 579.9 Å³ per formula unit, formation energy −0.052 eV/atom

### Mg17Al11Pb
Space group Cm (No. 8), 58 atoms in the conventional cell
Cell: a = 10.563 Å, b = 14.912 Å, c = 9.148 Å, β = 125.25 °
Mg ×2 at 0.3403 0.0000 0.3475; neighbours 5 Mg at 2.99–3.52 Å, 6 Al at 3.01–3.13 Å
Mg ×2 at 0.0052 0.0000 0.6612; neighbours 6 Mg at 3.04–3.52 Å, 6 Al at 3.08–3.10 Å
Mg ×2 at 0.0036 0.0000 0.9976; neighbours 4 Mg at 3.09–3.19 Å, 8 Al at 3.18–3.22 Å, 1 Pb at 3.34 Å
Mg ×2 at 0.3185 0.0000 0.7173; neighbours 5 Al at 2.85–3.18 Å, 8 Mg at 3.04–3.52 Å
Mg ×2 at 0.5898 0.0000 0.2865; neighbours 1 Pb at 2.95 Å, 4 Al at 2.95–3.09 Å, 7 Mg at 2.99–3.28 Å
Mg ×4 at 0.5356 0.8513 0.9981; neighbours 3 Al at 2.87–2.93 Å, 8 Mg at 3.11–3.41 Å, 1 Pb at 3.19 Å
Mg ×4 at 0.4473 0.8408 0.6050; neighbours 5 Al at 2.88–3.20 Å, 8 Mg at 3.06–3.51 Å
Mg ×4 at 0.3432 0.3391 0.4057; neighbours 4 Al at 2.90–3.12 Å, 1 Pb at 3.06 Å, 7 Mg at 3.07–3.28 Å
Mg ×4 at 0.3271 0.3250 0.9936; neighbours 6 Mg at 3.01–3.51 Å, 5 Al at 3.08–3.22 Å, 1 Pb at 3.18 Å
Mg ×4 at 0.1979 0.8024 0.6829; neighbours 5 Al at 2.84–3.23 Å, 8 Mg at 3.01–3.52 Å
Mg ×4 at 0.5144 0.7993 0.3165; neighbours 5 Al at 2.91–3.18 Å, 7 Mg at 3.05–3.16 Å
Al ×2 at 0.6203 0.0000 0.7906; neighbours 2 Al at 2.71 Å, 5 Mg at 2.85–3.22 Å, 1 Pb at 2.86 Å
Al ×4 at 0.2784 0.9093 0.0028; neighbours 3 Al at 2.71–2.76 Å, 8 Mg at 2.87–3.18 Å
Al ×4 at 0.7293 0.9060 0.6316; neighbours 3 Al at 2.69–2.80 Å, 8 Mg at 2.91–3.22 Å
Al ×4 at 0.1024 0.9060 0.3745; neighbours 2 Al at 2.68–2.80 Å, 7 Mg at 2.84–3.22 Å, 1 Pb at 2.96 Å
Al ×4 at 0.1841 0.8170 0.1862; neighbours 3 Al at 2.68–2.77 Å, 8 Mg at 2.90–3.20 Å
Al ×4 at 0.5013 0.3175 0.8160; neighbours 3 Al at 2.69–2.77 Å, 8 Mg at 2.89–3.23 Å
Pb ×2 at 0.8007 0.0000 0.1737; neighbours 3 Al at 2.86–2.96 Å, 8 Mg at 2.95–3.34 Å
Volume 588.3 Å³ per formula unit, formation energy −0.019 eV/atom

### Mg16Al12Pb
Space group R3m (No. 160), 87 atoms in the conventional cell
Cell: a = 14.838 Å, c = 9.183 Å
Mg ×9 at 0.1025 0.5513 0.5518; neighbours 4 Mg at 3.04–3.14 Å, 6 Al at 3.08–3.11 Å
Mg ×9 at 0.4584 0.2292 0.8345; neighbours 5 Al at 2.89–3.27 Å, 1 Pb at 3.06 Å, 6 Mg at 3.14 Å
Mg ×9 at 0.9314 0.4657 0.7806; neighbours 5 Al at 2.94–3.13 Å, 7 Mg at 3.04–3.16 Å, 1 Pb at 3.54 Å
Mg ×3 at 0.6667 0.3333 0.3321; neighbours 1 Pb at 3.12 Å, 3 Mg at 3.14 Å, 12 Al at 3.17–3.24 Å
Mg ×18 at 0.9725 0.6263 0.0272; neighbours 5 Al at 2.86–3.16 Å, 7 Mg at 3.05–3.20 Å
Al ×9 at 0.2462 0.1231 0.9392; neighbours 3 Al at 2.68–2.73 Å, 8 Mg at 2.89–3.21 Å
Al ×9 at 0.7918 0.3959 0.0345; neighbours 3 Al at 2.68–2.79 Å, 8 Mg at 2.94–3.17 Å
Al ×18 at 0.1453 0.6652 0.8464; neighbours 3 Al at 2.73–2.81 Å, 7 Mg at 2.86–3.27 Å, 1 Pb at 3.14 Å
Pb ×3 at 0.6667 0.3333 0.6722; neighbours 7 Mg at 3.06–3.54 Å, 6 Al at 3.14 Å
Volume 583.6 Å³ per formula unit, formation energy −0.014 eV/atom